Relaxed crystal structures (computed, machine-learned potential, ±1.2 kcal/mol per atom)

### TbNi3Ga2
Space group P6/mmm (No. 191), 18 atoms in the conventional cell
Cell: a = 8.920 Å, c = 3.871 Å
Tb ×1 at 0.0000 0.0000 0.0000; neighbours 6 Ni at 2.78 Å, 12 Ga at 3.43 Å, 2 Tb at 3.87 Å
Tb ×2 at 0.3333 0.6667 0.5000; neighbours 6 Ga at 3.05 Å, 12 Ni at 3.06–3.22 Å, 2 Tb at 3.87 Å
Ga ×6 at 0.6829 0.0000 0.5000; neighbours 6 Ni at 2.42–2.53 Å, 2 Ga at 2.83 Å, 4 Tb at 3.05–3.43 Å
Ni ×3 at 0.5000 0.0000 0.0000; neighbours 4 Ni at 2.48 Å, 4 Ga at 2.53 Å, 4 Tb at 3.22 Å
Ni ×6 at 0.1797 0.3593 0.0000; neighbours 4 Ga at 2.42 Å, 4 Ni at 2.48–2.78 Å, 3 Tb at 2.78–3.06 Å
Volume 88.9 Å³ per formula unit, formation energy -82 kcal/mol

### TbNiGa4
Space group Cmcm (No. 63), 24 atoms in the conventional cell
Cell: a = 4.061 Å, b = 15.268 Å, c = 6.469 Å
Tb ×4 at 0.5000 0.6173 0.2500; neighbours 13 Ga at 2.89–3.31 Å, 4 Ni at 3.17–3.62 Å, 4 Tb at 4.06–4.83 Å
Ga ×4 at 0.0000 0.5000 0.5000; neighbours 6 Ga at 2.82–2.86 Å, 4 Tb at 3.15 Å
Ga ×4 at 0.0000 0.9281 0.2500; neighbours 1 Ni at 2.32 Å, 8 Ga at 2.82–2.97 Å, 3 Tb at 2.89–3.31 Å
Ga ×8 at 0.5000 0.8137 0.4498; neighbours 3 Ni at 2.38–2.47 Å, 6 Ga at 2.59–2.97 Å, 3 Tb at 3.00–3.27 Å
Ni ×4 at 0.0000 0.7764 0.2500; neighbours 7 Ga at 2.32–2.47 Å, 4 Tb at 3.17–3.62 Å
Volume 100.3 Å³ per formula unit, formation energy -86 kcal/mol


Relaxed crystal structure

TbNiGa3
Space group I-4m2 (No. 119), 10 atoms in the conventional cell
Cell: a = 4.004 Å, c = 10.608 Å
Tb ×2 at 0.5000 0.0000 0.7500; neighbours 12 Ga at 3.08–3.32 Å, 4 Ni at 3.32 Å, 4 Tb at 4.00 Å
Ga ×4 at 0.5000 0.0000 0.3650; neighbours 3 Ga at 2.44–2.46 Å, 2 Ni at 2.46 Å, 4 Tb at 3.08 Å
Ga ×2 at 0.0000 0.0000 0.5000; neighbours 4 Ga at 2.46 Å, 4 Ni at 2.83 Å, 4 Tb at 3.32 Å
Ni ×2 at 0.5000 0.5000 0.5000; neighbours 8 Ga at 2.46–2.83 Å, 4 Tb at 3.32 Å
Volume 85.0 Å³ per formula unit, formation energy -70 kcal/mol